# Crystal structures (computed, machine-learned potential, ±0.05 eV per atom)

MgLaNb2
Space group C2/m (No. 12), 8 atoms in the conventional cell
Cell: a = 10.430 Å, b = 3.095 Å, c = 5.504 Å, β = 100.07 °
La ×2 at 0.5000 0.5000 0.5000; neighbours 2 La at 3.09 Å, 12 Nb at 3.14–4.41 Å, 4 Mg at 3.16 Å
Mg ×2 at 0.0000 0.5000 0.0000; neighbours 6 Nb at 3.00–3.17 Å, 2 Mg at 3.09 Å, 4 La at 3.16 Å
Nb ×4 at 0.2616 0.5000 0.7794; neighbours 6 Nb at 2.92–3.41 Å, 3 Mg at 3.00–3.17 Å, 6 La at 3.14–4.41 Å
Volume 87.5 Å³ per formula unit, formation energy 1.87 eV per formula unit

K3PtB7O20
Space group P1 (No. 1), 124 atoms in the conventional cell
Cell: a = 8.633 Å, b = 10.680 Å, c = 19.025 Å, α = 90.63 °, β = 90.10 °, γ = 93.91 °
K: neighbours 8 to 10 O at 2.57–3.54 Å
B: neighbours 3 to 4 O at 1.33–1.50 Å
Pt: neighbours 6 O at 1.87–2.04 Å
O: neighbours 0 to 2 B at 1.33–1.50 Å, 0 to 1 Pt at 1.87–2.04 Å, 0 to 3 K at 2.57–3.54 Å, 0 to 1 O at 1.20–1.33 Å
Volume 437.5 Å³ per formula unit, formation energy -52.14 eV per formula unit